# Relaxed crystal structures (computed, from a machine-learned potential, ±1.2 kcal/mol per atom)

### LuWTc2
Space group Fm-3m (No. 225), 16 atoms in the conventional cell
Cell: a = 6.384 Å
Lu ×4 at 0.0000 0.5000 0.0000; neighbours 8 Tc at 2.76 Å, 6 W at 3.19 Å, 12 Lu at 4.51 Å
Tc ×8 at 0.7500 0.7500 0.2500; neighbours 4 Lu at 2.76 Å, 4 W at 2.76 Å, 6 Tc at 3.19 Å
W ×4 at 0.5000 0.0000 0.5000; neighbours 8 Tc at 2.76 Å, 6 Lu at 3.19 Å
Volume 65.0 Å³ per formula unit, formation energy -6 kcal/mol

### SrMg14La
Space group P-6m2 (No. 187), 16 atoms in the conventional cell
Cell: a = 6.768 Å, c = 10.418 Å
Sr ×1 at 0.0000 0.0000 0.5000; neighbours 12 Mg at 3.34–3.38 Å
La ×1 at 0.0000 0.0000 0.0000; neighbours 12 Mg at 3.29–3.38 Å
Mg ×3 at 0.0110 0.5055 0.0000; neighbours 10 Mg at 3.18–3.50 Å, 2 La at 3.38 Å
Mg ×3 at 0.0119 0.5060 0.5000; neighbours 10 Mg at 3.23–3.51 Å, 2 Sr at 3.38 Å
Mg ×6 at 0.1751 0.8249 0.2470; neighbours 8 Mg at 3.18–3.39 Å, 1 La at 3.29 Å, 1 Sr at 3.34 Å
Mg ×2 at 0.6667 0.3333 0.2479; neighbours 12 Mg at 3.28–3.39 Å
Volume 413.2 Å³ per formula unit, formation energy 10 kcal/mol

### YbCuAl2
Space group R-3m (No. 166), 36 atoms in the conventional cell
Cell: a = 5.452 Å, c = 25.161 Å
Yb ×3 at 0.6667 0.3333 0.3333; neighbours 6 Cu at 3.15 Å, 12 Al at 3.39 Å, 2 Yb at 3.60 Å
Yb ×6 at 0.0000 0.0000 0.1432; neighbours 9 Al at 3.15–3.17 Å, 3 Cu at 3.20 Å, 4 Yb at 3.36–3.60 Å
Al ×18 at 0.9987 0.4994 0.0804; neighbours 3 Cu at 2.54–2.68 Å, 4 Al at 2.72–2.74 Å, 5 Yb at 3.15–3.39 Å
Cu ×6 at 0.3333 0.6667 0.0013; neighbours 6 Al at 2.54–2.59 Å, 3 Yb at 3.15 Å, 3 Cu at 3.15 Å
Cu ×3 at 0.3333 0.6667 0.1667; neighbours 6 Al at 2.68 Å, 6 Yb at 3.20 Å
Volume 72.0 Å³ per formula unit, formation energy -33 kcal/mol